# Crystal structures (computed, ±0.03 eV/atom)

### SrGe4O9
Space group P321 (No. 150), 42 atoms in the conventional cell
Cell: a = 11.315 Å, c = 4.741 Å
Sr ×3; neighbours 10 O at 2.60–3.16 Å
Ge ×6; neighbours 4 O at 1.74–1.77 Å
Ge ×3; neighbours 4 O at 1.75–1.78 Å
Ge ×2; neighbours 6 O at 1.86 Å
Ge ×1; neighbours 6 O at 1.89 Å
O ×6; neighbours 2 Ge at 1.74–1.86 Å, 1 Sr at 2.98 Å
O ×6; neighbours 2 Ge at 1.77 Å, 1 Sr at 2.81 Å
O ×6; neighbours 2 Ge at 1.75–1.89 Å, 1 Sr at 2.63 Å
O ×3; neighbours 2 Ge at 1.75 Å, 2 Sr at 3.16 Å
O ×6; neighbours 2 Ge at 1.74–1.86 Å, 1 Sr at 2.60 Å
Volume 175.2 Å³ per formula unit, formation energy -2.245 eV/atom

---

### KPrZr4O12
Space group Cm (No. 8), 36 atoms in the conventional cell
Cell: a = 7.771 Å, b = 8.332 Å, c = 8.321 Å, β = 91.20 °
K ×2; neighbours 8 O at 2.56–3.12 Å
Pr ×2; neighbours 10 O at 2.06–3.35 Å
Zr ×4; neighbours 6 O at 1.96–2.32 Å
Zr ×4; neighbours 6 O at 1.96–2.32 Å
O ×4; neighbours 2 Zr at 2.07–2.11 Å, 1 Pr at 2.42 Å
O ×4; neighbours 2 Zr at 2.05–2.10 Å, 1 Pr at 2.35 Å
O ×2; neighbours 2 Zr at 1.96 Å, 1 K at 2.57 Å
O ×2; neighbours 2 Zr at 2.32 Å, 1 Pr at 2.48 Å, 1 K at 2.84 Å
O ×2; neighbours 1 Pr at 2.06 Å, 2 Zr at 2.32 Å, 1 K at 2.90 Å
O ×2; neighbours 2 Zr at 1.96 Å, 1 K at 2.56 Å
O ×4; neighbours 2 Zr at 2.00 Å, 2 K at 2.58–3.12 Å
O ×4; neighbours 2 Zr at 2.18–2.19 Å, 2 Pr at 2.46–3.35 Å
Volume 269.3 Å³ per formula unit, formation energy -2.852 eV/atom